Crystal structure (calculated, ±0.05 eV/atom)

### MnPt2In
Space group I-4m2 (No. 119), 8 atoms in the conventional cell
Cell: a = 3.890 Å, c = 8.422 Å
Mn ×2 at 0.0000 0.0000 0.5000; neighbours 8 Pt at 2.75–2.87 Å, 4 In at 2.87 Å
In ×2 at 0.5000 0.0000 0.2500; neighbours 8 Pt at 2.75–2.87 Å, 4 Mn at 2.87 Å
Pt ×2 at 0.5000 0.5000 0.5000; neighbours 4 Mn at 2.75 Å, 4 Pt at 2.87 Å, 4 In at 2.87 Å
Pt ×2 at 0.0000 0.5000 0.2500; neighbours 4 In at 2.75 Å, 4 Mn at 2.87 Å, 4 Pt at 2.87 Å
Volume 63.7 Å³ per formula unit, formation energy -0.505 eV/atom